## Solid-state reactions, energies at 0 K (calculated, machine-learned potential)

2 HfO2 + Rb2O ⟶ Rb2Hf2O5   −0.52 ± 0.15 eV
2 CuO + Tm2O3 ⟶ Cu2Tm2O5   −0.09 ± 0.15 eV
BaS + CuS ⟶ BaCuS2   0.04 ± 0.09 eV
5 Sr3N2 + 2 Hf3N4 ⟶ 3 Sr5Hf2N6   −2.60 ± 1.3 eV
7 CsBr + 3 CdBr2 ⟶ Cs7Cd3Br13   −0.70 ± 0.17 eV
MnS + 3 Sm2S3 ⟶ Sm6MnS10   0.70 ± 0.4 eV

---

BeF2 + 2 NaF = Na2BeF4   -11 ± 1.2 kcal/mol
UO3 + 3 CaO = Ca3UO6   -46 ± 4 kcal/mol

---

V2O5 + 2 Na2O = Na4V2O7   -132 ± 5 kcal/mol
2 KF + MgF2 = K2MgF4   -13 ± 1.2 kcal/mol